## Crystal structure (computed, ±0.7 kcal/mol per atom)

ZrP2O8
Space group I4_1cd (No. 110), 88 atoms in the conventional cell
Cell: a = 11.317 Å, c = 10.933 Å
Zr ×8 at 0.5000 0.5000 0.9940
P ×16 at 0.6921 0.5374 0.7403
O ×16 at 0.6297 0.5019 0.8570
O ×16 at 0.4980 0.6808 0.9863
O ×16 at 0.3714 0.4992 0.1255
O ×16 at 0.6819 0.6758 0.7598
Volume 175.0 Å³ per formula unit, formation energy -601 kcal/mol

---

## Crystal structures (±0.05 eV per atom)

### Dy2FeMoO7
Space group C2 (No. 5), 44 atoms in the conventional cell
Cell: a = 12.251 Å, b = 7.454 Å, c = 7.078 Å, β = 123.05 °
Dy ×2 at 0.0000 0.9939 0.0000
Dy ×4 at 0.7519 0.2455 0.4910
Dy ×2 at 0.5000 0.9964 0.0000
Fe ×2 at 0.5000 0.5202 0.5000
Fe ×2 at 0.5000 0.9396 0.5000
Mo ×4 at 0.7567 0.7470 0.0134
O ×4 at 0.3686 0.7428 0.8951
O ×4 at 0.1289 0.7482 0.1075
O ×4 at 0.7894 0.5036 0.0670
O ×4 at 0.8869 0.8231 0.2834
O ×4 at 0.6191 0.7204 0.6913
O ×4 at 0.8878 0.9992 0.6207
O ×4 at 0.8913 0.4964 0.6130
Volume 135.4 Å³ per formula unit, formation energy -30.88 eV per formula unit

### Rb2Nb3Cl7O5
Space group C2/c (No. 15), 68 atoms in the conventional cell
Cell: a = 16.728 Å, b = 8.875 Å, c = 11.035 Å, β = 111.49 °
Rb ×8 at 0.7991 0.0427 0.6434
Nb ×4 at 0.5000 0.9671 0.7500
Nb ×8 at 0.5032 0.7108 0.4753
Cl ×8 at 0.6516 0.2885 0.6271
Cl ×8 at 0.6519 0.9286 0.8328
Cl ×4 at 0.0000 0.0933 0.2500
Cl ×8 at 0.6569 0.7106 0.5452
O ×8 at 0.5016 0.2159 0.1232
O ×8 at 0.9983 0.5995 0.6231
O ×4 at 0.0000 0.0000 0.5000
Volume 381.1 Å³ per formula unit, formation energy -38.59 eV per formula unit

### Ho2CoGe2
Space group C2/m (No. 12), 20 atoms in the conventional cell
Cell: a = 10.329 Å, b = 4.166 Å, c = 10.055 Å, β = 117.64 °
Ho ×4 at 0.3121 0.5000 0.8875
Ho ×4 at 0.9938 0.0000 0.6677
Co ×4 at 0.7250 0.0000 0.3502
Ge ×4 at 0.0147 0.5000 0.8778
Ge ×4 at 0.1530 0.5000 0.5626
Volume 95.8 Å³ per formula unit, formation energy -4.26 eV per formula unit

### LiCu2C2O7
Space group P-1 (No. 2), 24 atoms in the conventional cell
Cell: a = 4.605 Å, b = 4.713 Å, c = 14.769 Å, α = 86.96 °, β = 82.94 °, γ = 62.32 °
Li ×1 at 0.5000 0.0000 0.5000
Li ×1 at 0.0000 0.0000 0.0000
Cu ×2 at 0.7315 0.6626 0.8630
Cu ×2 at 0.0985 0.6801 0.6415
C ×2 at 0.7904 0.3379 0.5879
C ×2 at 0.3708 0.3321 0.9123
O ×2 at 0.6474 0.0815 0.9109
O ×2 at 0.4631 0.3877 0.4121
O ×2 at 0.0750 0.3235 0.5909
O ×2 at 0.6415 0.3907 0.0862
O ×2 at 0.7715 0.0775 0.5843
O ×2 at 0.8933 0.6962 0.0879
O ×2 at 0.0219 0.2961 0.2401
Volume 140.8 Å³ per formula unit, formation energy -14.39 eV per formula unit

### Li2Ni2Si4O11
Space group P-1 (No. 2), 38 atoms in the conventional cell
Cell: a = 6.836 Å, b = 7.295 Å, c = 8.589 Å, α = 99.15 °, β = 101.24 °, γ = 104.80 °
Li ×2 at 0.3912 0.2075 0.8039
Li ×2 at 0.8640 0.2488 0.8414
Si ×2 at 0.7618 0.6066 0.9692
Si ×2 at 0.0421 0.7770 0.7663
Si ×2 at 0.4808 0.7767 0.7730
Si ×2 at 0.2321 0.0233 0.4105
Ni ×2 at 0.1191 0.3842 0.6078
Ni ×2 at 0.6279 0.3873 0.6034
O ×2 at 0.1786 0.3852 0.8426
O ×2 at 0.6013 0.7388 0.9414
O ×2 at 0.6768 0.4004 0.8432
O ×2 at 0.9771 0.7409 0.9334
O ×2 at 0.2927 0.8515 0.8167
O ×2 at 0.6198 0.9624 0.7209
O ×2 at 0.3247 0.1970 0.5689
O ×2 at 0.4184 0.5858 0.6291
O ×2 at 0.8163 0.1996 0.5760
O ×2 at 0.9814 0.9566 0.7024
O ×2 at 0.9349 0.5820 0.6262
Volume 198.1 Å³ per formula unit, formation energy -50.63 eV per formula unit

### HfNbRe2
Space group Fm-3m (No. 225), 16 atoms in the conventional cell
Cell: a = 6.426 Å
Hf ×4 at 0.5000 0.0000 0.0000
Nb ×4 at 0.5000 0.0000 0.5000
Re ×8 at 0.2500 0.2500 0.2500
Volume 66.3 Å³ per formula unit, formation energy -1.29 eV per formula unit